# Relaxed crystal structures (computed, machine-learned potential, ±0.05 eV/atom)

NaB5H5
Space group P2_1/c (No. 14), 88 atoms in the conventional cell
Cell: a = 6.661 Å, b = 12.397 Å, c = 12.096 Å, β = 119.80 °
Na ×4 at 0.6521 0.3225 0.9895
Na ×4 at 0.3117 0.0947 0.0621
B ×4 at 0.7633 0.1134 0.0885
B ×4 at 0.7646 0.5956 0.0761
B ×4 at 0.0215 0.1786 0.1644
B ×4 at 0.9212 0.4980 0.1807
B ×4 at 0.0531 0.6069 0.1377
B ×4 at 0.8081 0.1858 0.2184
B ×4 at 0.9964 0.0313 0.1580
B ×4 at 0.7849 0.0389 0.2118
B ×4 at 0.7548 0.5962 0.2136
B ×4 at 0.8858 0.7056 0.1698
H ×4 at 0.3841 0.4106 0.0325
H ×4 at 0.3881 0.8802 0.0200
H ×4 at 0.0750 0.2405 0.1073
H ×4 at 0.8982 0.4044 0.1578
H ×4 at 0.1223 0.6049 0.0645
H ×4 at 0.0373 0.9648 0.1001
H ×4 at 0.6740 0.2550 0.2084
H ×4 at 0.8193 0.7950 0.1321
H ×4 at 0.6353 0.9789 0.1999
H ×4 at 0.5736 0.5896 0.2119
Volume 108.3 Å³ per formula unit, formation energy -0.253 eV/atom

LaScAu2
Space group Pm (No. 6), 4 atoms in the conventional cell
Cell: a = 3.460 Å, b = 4.911 Å, c = 5.318 Å, β = 91.35 °
La ×1 at 0.7381 0.0000 0.3336
Sc ×1 at 0.7667 0.5000 0.8800
Au ×1 at 0.2523 0.0000 0.8253
Au ×1 at 0.2430 0.5000 0.4612
Volume 90.3 Å³ per formula unit, formation energy -0.649 eV/atom

Na4Mg2Ta2Si3S3O24
Space group P1 (No. 1), 114 atoms in the conventional cell
Cell: a = 8.702 Å, b = 8.767 Å, c = 22.184 Å, α = 90.46 °, β = 90.53 °, γ = 119.64 °
Na: neighbours 5 to 8 O at 2.21–3.05 Å
Mg: neighbours 5 to 6 O at 1.88–2.55 Å
Ta: neighbours 6 O at 1.83–2.25 Å
Si: neighbours 4 O at 1.55–1.72 Å
S: neighbours 4 O at 1.42–1.55 Å
O: neighbours 0 to 1 Si at 1.55–1.72 Å, 0 to 1 Mg at 1.88–2.55 Å, 0 to 3 Na at 2.21–3.05 Å, 0 to 1 S at 1.42–1.55 Å, 0 to 1 Ta at 1.83–2.25 Å
Volume 490.3 Å³ per formula unit, formation energy -2.472 eV/atom